# Crystal structures of NdVO3 (calculated, from a machine-learned potential, ±0.8 kcal/mol)

A) Pm-3m, 56.8 Å³ per formula unit, energy above the lowest 15.0 kcal/mol
   Nd: 12 O at 2.72 Å
   V: 6 O at 1.92 Å
   O: 2 V at 1.92 Å, 4 Nd at 2.72 Å
B) P2_1/c, 58.1 Å³ per formula unit, energy above the lowest 0.0 kcal/mol
   Nd: 10 O at 2.35–3.31 Å
   V: 6 O at 1.98–2.04 Å
   V: 6 O at 1.98–2.05 Å
   O: 2 V at 1.98 Å, 4 Nd at 2.35–3.31 Å
   O: 2 V at 1.99–2.04 Å, 3 Nd at 2.36–2.68 Å
   O: 2 V at 1.98–2.05 Å, 3 Nd at 2.35–2.67 Å